Lowest-energy products of mixtures of solids, 0 K (calculated, from a machine-learned potential)

7 HgO + 2 Re ⟶ 6 Hg + ReO3 + HgReO4   −728 ± 30 kJ/mol
PbBr2 + GeBr4: no products of lower energy found
GeF4 + MnF4: no products of lower energy found
2 CrI3 + 3 Mn ⟶ 2 Cr + 3 MnI2   −327 ± 20 kJ/mol
Re2O7 + 14 Li ⟶ 2 Re + 7 Li2O   −2920 ± 40 kJ/mol
3 PbS + 2 Cr ⟶ 3 Pb + Cr2S3   −156 ± 30 kJ/mol
ErCl3 + TlCl3: no products of lower energy found
Li2S + Sn: no products of lower energy found

* * *

CeN + Nd: no products of lower energy found
WBr6 + CrBr3: no products of lower energy found
TiBr4 + EuBr3: no products of lower energy found
BaTe + Ir: no products of lower energy found
3 Sc2S3 + 2 Ac = Ac2S3 + 6 ScS   -410 ± 140 kJ/mol
2 PBr3 + 3 Ru = 2 RuBr3 + RuP2   -151 ± 20 kJ/mol
3 FeCl3 + Tc = 3 FeCl2 + TcCl3   -119 ± 20 kJ/mol
12 NiSe + 5 La2Se3 = La10Se19 + 4 Ni3Se2   -12 ± 120 kJ/mol

* * *

3 PbBr2 + 2 Sc -> 3 Pb + 2 ScBr3   -6.51 ± 0.2 eV
10 HgBr2 + 4 Ta -> 5 Hg2Br2 + 2 Ta2Br5   -7.34 ± 0.7 eV
ZrS2 + RuS2: no products of lower energy found
CeF3 + Hg2F2: no products of lower energy found
EuS + Hg: no products of lower energy found
YF3 + La: no products of lower energy found